## Crystal structures (computed, ±0.03 eV per atom)

CoSnO3
Space group Pnma (No. 62), 20 atoms in the conventional cell
Cell: a = 5.324 Å, b = 7.656 Å, c = 5.308 Å
Co ×4; neighbours 4 O at 2.01–2.10 Å
Sn ×4; neighbours 6 O at 2.03–2.08 Å
O ×4; neighbours 2 Co at 2.05–2.10 Å, 2 Sn at 2.08 Å
O ×8; neighbours 1 Co at 2.01 Å, 2 Sn at 2.03–2.05 Å
Volume 54.1 Å³ per formula unit, formation energy -8.18 eV per formula unit

Co2SnO4
Space group Imma (No. 74), 28 atoms in the conventional cell
Cell: a = 5.979 Å, b = 6.194 Å, c = 8.678 Å
Co ×4; neighbours 4 O at 1.99–2.01 Å
Co ×4; neighbours 6 O at 2.08–2.16 Å
Sn ×4; neighbours 6 O at 2.03–2.08 Å
O ×8; neighbours 2 Co at 2.01–2.16 Å, 2 Sn at 2.08 Å
O ×8; neighbours 3 Co at 1.99–2.08 Å, 1 Sn at 2.03 Å
Volume 80.4 Å³ per formula unit, formation energy -11.02 eV per formula unit

ZnCoSn2O7
Space group P2_1/c (No. 14), 88 atoms in the conventional cell
Cell: a = 6.935 Å, b = 14.311 Å, c = 11.582 Å, β = 110.57 °
Zn ×4; neighbours 5 O at 1.98–2.12 Å
Zn ×4; neighbours 4 O at 1.93–2.08 Å
Co ×4; neighbours 5 O at 1.84–2.02 Å
Co ×4; neighbours 6 O at 1.75–2.04 Å
Sn ×4; neighbours 5 O at 1.99–2.03 Å
Sn ×4; neighbours 5 O at 1.95–2.13 Å
Sn ×4; neighbours 6 O at 2.01–2.11 Å
Sn ×4; neighbours 6 O at 1.96–2.44 Å
O ×4; neighbours 1 Zn at 1.97 Å, 2 Sn at 2.02 Å
O ×4; neighbours 1 Co at 1.89 Å, 2 Sn at 2.03–2.06 Å
O ×4; neighbours 1 Co at 1.85 Å, 2 Sn at 2.00–2.44 Å
O ×4; neighbours 2 Sn at 1.96–2.03 Å, 1 Co at 1.99 Å
O ×4; neighbours 1 Co at 1.75 Å, 1 Zn at 1.98 Å, 1 Sn at 2.05 Å
O ×4; neighbours 1 Sn at 2.02 Å, 2 Co at 2.02–2.04 Å, 1 Zn at 2.08 Å
O ×4; neighbours 1 Co at 1.90 Å, 1 Sn at 1.96 Å, 1 Zn at 2.10 Å
O ×4; neighbours 2 Zn at 1.93–2.06 Å, 1 Sn at 1.95 Å
O ×4; neighbours 2 Sn at 2.01–2.11 Å, 1 Zn at 2.12 Å
O ×4; neighbours 2 Sn at 2.11 Å
O ×4; neighbours 2 Co at 1.83–1.91 Å, 1 Sn at 2.08 Å
O ×4; neighbours 2 Sn at 1.99–2.11 Å, 1 Zn at 2.08 Å
O ×4; neighbours 1 Co at 1.82 Å, 1 Zn at 1.96 Å, 1 Sn at 2.01 Å
O ×4; neighbours 1 Co at 1.84 Å, 2 Sn at 2.07–2.11 Å
Volume 134.5 Å³ per formula unit, formation energy -15.31 eV per formula unit

Sr2CoO3
Space group Immm (No. 71), 12 atoms in the conventional cell
Cell: a = 3.516 Å, b = 3.898 Å, c = 12.550 Å
Sr ×4; neighbours 7 O at 2.50–2.63 Å
Co ×2; neighbours 4 O at 1.93–1.95 Å
O ×2; neighbours 2 Co at 1.95 Å, 4 Sr at 2.55 Å
O ×4; neighbours 1 Co at 1.93 Å, 5 Sr at 2.50–2.63 Å
Volume 86.0 Å³ per formula unit, formation energy -14.69 eV per formula unit

SrCo12O19
Space group P6_3/mmc (No. 194), 64 atoms in the conventional cell
Cell: a = 5.625 Å, c = 21.717 Å
Sr ×2; neighbours 12 O at 2.63–2.82 Å
Co ×12; neighbours 6 O at 1.86–1.91 Å
Co ×4; neighbours 6 O at 1.89–1.90 Å, 1 Co at 2.55 Å
Co ×2; neighbours 6 O at 1.89 Å
Co ×4; neighbours 4 O at 1.91–1.94 Å
Co ×2; neighbours 5 O at 1.83–2.10 Å
O ×4; neighbours 4 Co at 1.91–1.94 Å
O ×4; neighbours 4 Co at 1.89–2.10 Å
O ×12; neighbours 3 Co at 1.86–1.89 Å, 1 Sr at 2.63 Å
O ×12; neighbours 4 Co at 1.89–1.91 Å
O ×6; neighbours 3 Co at 1.83–1.90 Å, 2 Sr at 2.82 Å
Volume 297.6 Å³ per formula unit, formation energy -45.78 eV per formula unit
Same arrangement of atoms: NaFe12O19

Sr18Co12O35
Space group P1 (No. 1), 65 atoms in the conventional cell
Cell: a = 7.678 Å, b = 11.784 Å, c = 11.789 Å, α = 118.81 °, β = 99.35 °, γ = 99.39 °
Sr: neighbours 7 to 10 O at 2.36–2.97 Å
Co: neighbours 4 to 5 O at 1.82–2.15 Å
O: neighbours 1 to 2 Co at 1.82–2.15 Å, 4 to 5 Sr at 2.36–2.97 Å
Volume 885.6 Å³ per formula unit, formation energy -148.20 eV per formula unit

SrCoO3
Space group P-1 (No. 2), 20 atoms in the conventional cell
Cell: a = 4.863 Å, b = 5.437 Å, c = 9.469 Å, α = 90.26 °, β = 99.59 °, γ = 90.00 °
Sr ×2; neighbours 8 O at 2.43–2.79 Å
Sr ×2; neighbours 8 O at 2.45–2.89 Å
Co ×1; neighbours 6 O at 1.86–1.90 Å
Co ×2; neighbours 6 O at 1.87–1.89 Å
Co ×1; neighbours 6 O at 1.86–1.90 Å
O ×2; neighbours 3 Co at 1.87–1.90 Å, 2 Sr at 2.77–2.87 Å
O ×2; neighbours 3 Co at 1.86 Å, 1 Sr at 2.56 Å
O ×2; neighbours 3 Co at 1.86 Å, 1 Sr at 2.53 Å
O ×2; neighbours 5 Sr at 2.45–2.79 Å
O ×2; neighbours 3 Co at 1.87–1.90 Å, 2 Sr at 2.76–2.89 Å
O ×2; neighbours 5 Sr at 2.43–2.77 Å
Volume 61.7 Å³ per formula unit, formation energy -9.33 eV per formula unit

Sr18Co14O45
Space group C2 (No. 5), 154 atoms in the conventional cell
Cell: a = 17.413 Å, b = 9.437 Å, c = 11.665 Å, β = 92.37 °
Sr ×4; neighbours 9 O at 2.45–3.28 Å
Sr ×4; neighbours 9 O at 2.47–3.14 Å
Sr ×4; neighbours 10 O at 2.43–2.77 Å
Sr ×2; neighbours 8 O at 2.51–2.77 Å
Sr ×4; neighbours 10 O at 2.44–3.17 Å
Sr ×4; neighbours 9 O at 2.47–2.95 Å
Sr ×4; neighbours 9 O at 2.48–2.84 Å
Sr ×4; neighbours 10 O at 2.47–3.12 Å
Sr ×4; neighbours 10 O at 2.49–3.10 Å
Sr ×2; neighbours 8 O at 2.46–2.75 Å
Co ×4; neighbours 6 O at 1.87 Å, 2 Co at 2.34–2.52 Å
Co ×4; neighbours 6 O at 1.88–1.90 Å, 2 Co at 2.37–2.39 Å
Co ×4; neighbours 6 O at 1.88–1.90 Å, 2 Co at 2.34–2.47 Å
Co ×4; neighbours 6 O at 1.75–2.02 Å, 1 Co at 2.52 Å
Co ×4; neighbours 6 O at 1.86–1.94 Å, 2 Co at 2.37–2.50 Å
Co ×4; neighbours 6 O at 1.83–1.96 Å, 2 Co at 2.47–2.53 Å
Co ×4; neighbours 6 O at 1.87–1.94 Å, 2 Co at 2.50–2.53 Å
O ×4; neighbours 1 Co at 1.80 Å, 4 Sr at 2.46–2.77 Å
O ×4; neighbours 2 Co at 1.87–1.88 Å, 2 Sr at 2.47–2.51 Å
O ×4; neighbours 2 Co at 1.86–1.88 Å, 4 Sr at 2.43–3.28 Å
O ×4; neighbours 1 Co at 1.75 Å, 4 Sr at 2.52–2.77 Å
O ×4; neighbours 2 Co at 1.87 Å, 2 Sr at 2.45 Å
O ×4; neighbours 2 Co at 1.86–1.94 Å, 4 Sr at 2.44–3.14 Å
O ×4; neighbours 1 Co at 1.81 Å, 4 Sr at 2.45–2.73 Å
O ×4; neighbours 2 Co at 1.83–1.92 Å, 2 Sr at 2.45–2.54 Å
O ×4; neighbours 2 Co at 1.88–1.90 Å, 4 Sr at 2.48–3.17 Å
O ×4; neighbours 2 Co at 1.88–2.02 Å, 4 Sr at 2.51–2.72 Å
O ×4; neighbours 2 Co at 1.89–1.96 Å, 4 Sr at 2.47–2.95 Å
O ×4; neighbours 2 Co at 1.88–1.91 Å, 4 Sr at 2.49–2.83 Å
O ×4; neighbours 2 Co at 1.87–2.00 Å, 4 Sr at 2.54–2.70 Å
O ×4; neighbours 2 Co at 1.90–1.92 Å, 4 Sr at 2.48–3.10 Å
O ×4; neighbours 2 Co at 1.88–1.92 Å, 4 Sr at 2.47–2.75 Å
O ×4; neighbours 2 Co at 1.87–1.99 Å, 4 Sr at 2.49–2.71 Å
O ×4; neighbours 2 Co at 1.88–1.91 Å, 4 Sr at 2.46–3.05 Å
O ×4; neighbours 2 Co at 1.90–1.94 Å, 4 Sr at 2.50–2.84 Å
O ×4; neighbours 2 Co at 1.87–1.89 Å, 4 Sr at 2.49–2.71 Å
O ×4; neighbours 2 Co at 1.88 Å, 4 Sr at 2.51–2.75 Å
O ×4; neighbours 2 Co at 1.88 Å, 4 Sr at 2.54–2.63 Å
O ×2; neighbours 2 Co at 1.89 Å, 4 Sr at 2.57–2.72 Å
O ×4; neighbours 2 Co at 1.88 Å, 4 Sr at 2.52–2.76 Å
Volume 957.6 Å³ per formula unit, formation energy -164.84 eV per formula unit

## Crystal structure (±0.03 eV/atom)

### Sr8Co8O23
Space group C2/m (No. 12), 78 atoms in the conventional cell
Cell: a = 7.694 Å, b = 15.257 Å, c = 8.596 Å, β = 116.51 °
Sr ×8 at 0.1323 0.1299 0.2605; neighbours 11 O at 2.55–2.92 Å
Sr ×8 at 0.6252 0.1252 0.2508; neighbours 12 O at 2.51–2.99 Å
Co ×2 at 0.0000 0.5000 0.5000; neighbours 6 O at 1.80–2.02 Å
Co ×2 at 0.5000 0.5000 0.5000; neighbours 6 O at 1.84–2.06 Å
Co ×4 at 0.0000 0.2501 0.5000; neighbours 6 O at 1.80–2.06 Å
Co ×4 at 0.7465 0.0000 0.0001; neighbours 5 O at 1.77–2.01 Å
Co ×4 at 0.2500 0.2500 0.0000; neighbours 6 O at 1.79–2.10 Å
O ×4 at 0.5000 0.3681 0.5000; neighbours 2 Co at 1.80–2.01 Å, 4 Sr at 2.67–2.72 Å
O ×8 at 0.7067 0.3863 0.9914; neighbours 2 Co at 1.77–2.10 Å, 4 Sr at 2.55–2.99 Å
O ×8 at 0.6341 0.2484 0.7678; neighbours 2 Co at 1.79–2.06 Å, 4 Sr at 2.64–2.73 Å
O ×4 at 0.0000 0.2694 0.0000; neighbours 2 Co at 1.95 Å, 4 Sr at 2.51–2.92 Å
O ×4 at 0.7751 0.5000 0.5169; neighbours 2 Co at 1.80–2.06 Å, 4 Sr at 2.62–2.80 Å
O ×4 at 0.7500 0.2500 0.5000; neighbours 2 Co at 1.92 Å, 4 Sr at 2.60–2.70 Å
O ×4 at 0.1612 0.5000 0.7611; neighbours 2 Co at 1.86–2.02 Å, 4 Sr at 2.60–2.88 Å
O ×4 at 0.0000 0.3684 0.5000; neighbours 2 Co at 1.80–2.01 Å, 4 Sr at 2.65–2.71 Å
O ×4 at 0.3938 0.5000 0.2610; neighbours 2 Co at 1.84–2.01 Å, 4 Sr at 2.70–2.79 Å
O ×2 at 0.5000 0.0000 0.0000; neighbours 2 Co at 1.90 Å, 4 Sr at 2.72 Å
Volume 451.4 Å³ per formula unit, formation energy -1.958 eV/atom